# Crystal structures (computed, ±5 kJ/mol per atom)

MgB2H6
Space group P1 (No. 1), 36 atoms in the conventional cell
Cell: a = 7.131 Å, b = 7.761 Å, c = 8.617 Å, α = 89.78 °, β = 80.18 °, γ = 85.64 °
Mg ×1; neighbours 8 H at 1.96–2.29 Å, 5 B at 2.29–2.79 Å
Mg ×1; neighbours 7 H at 1.95–2.24 Å, 4 B at 2.32–2.35 Å
Mg ×1; neighbours 6 H at 1.94–2.05 Å, 4 B at 2.31–2.36 Å
Mg ×1; neighbours 7 H at 1.95–2.45 Å, 4 B at 2.28–2.48 Å
B ×1; neighbours 3 H at 1.22–1.24 Å, 1 B at 1.76 Å, 2 Mg at 2.35–2.36 Å
B ×1; neighbours 3 H at 1.22–1.24 Å, 1 B at 1.76 Å, 2 Mg at 2.31–2.36 Å
B ×1; neighbours 3 H at 1.21–1.24 Å, 1 B at 1.77 Å, 2 Mg at 2.28–2.30 Å
B ×1; neighbours 3 H at 1.22–1.24 Å, 1 B at 1.77 Å, 3 Mg at 2.32–2.79 Å
B ×1; neighbours 3 H at 1.23–1.24 Å, 1 B at 1.76 Å, 2 Mg at 2.34–2.36 Å
B ×1; neighbours 3 H at 1.21–1.24 Å, 1 B at 1.76 Å, 2 Mg at 2.29–2.33 Å
B ×1; neighbours 3 H at 1.23 Å, 1 B at 1.77 Å, 2 Mg at 2.33–2.36 Å
B ×1; neighbours 3 H at 1.22–1.24 Å, 1 B at 1.77 Å, 2 Mg at 2.33–2.35 Å
H ×1; neighbours 1 B at 1.22 Å, 1 Mg at 1.94 Å
H ×1; neighbours 1 B at 1.23 Å, 1 Mg at 2.00 Å
H ×1; neighbours 1 B at 1.22 Å, 1 Mg at 2.23 Å
H ×1; neighbours 1 B at 1.24 Å, 2 Mg at 2.09–2.45 Å
H ×1; neighbours 1 B at 1.24 Å, 2 Mg at 2.05–2.23 Å
H ×1; neighbours 1 B at 1.24 Å, 1 Mg at 1.94 Å
H ×1; neighbours 1 B at 1.24 Å, 1 Mg at 1.96 Å
H ×1; neighbours 1 B at 1.23 Å, 1 Mg at 1.96 Å
H ×1; neighbours 1 B at 1.24 Å, 1 Mg at 1.95 Å
H ×1; neighbours 1 B at 1.23 Å, 1 Mg at 1.96 Å
H ×1; neighbours 1 B at 1.22 Å, 1 Mg at 2.00 Å
H ×1; neighbours 1 B at 1.24 Å, 2 Mg at 2.05–2.24 Å
H ×1; neighbours 1 B at 1.22 Å, 1 Mg at 2.03 Å
H ×1; neighbours 1 B at 1.24 Å, 1 Mg at 2.00 Å
H ×1; neighbours 1 B at 1.24 Å, 2 Mg at 1.99–2.29 Å
H ×1; neighbours 1 B at 1.21 Å, 1 Mg at 2.09 Å
H ×1; neighbours 1 B at 1.23 Å, 1 Mg at 1.96 Å
H ×1; neighbours 1 B at 1.23 Å, 1 Mg at 1.99 Å
H ×1; neighbours 1 B at 1.24 Å, 1 Mg at 1.98 Å
H ×1; neighbours 1 B at 1.23 Å, 1 Mg at 2.00 Å
H ×1; neighbours 1 B at 1.23 Å, 1 Mg at 1.95 Å
H ×1; neighbours 1 B at 1.21 Å, 1 Mg at 2.26 Å
H ×1; neighbours 1 B at 1.22 Å, 1 Mg at 1.96 Å
H ×1; neighbours 1 B at 1.23 Å, 1 Mg at 1.97 Å
Volume 117.1 Å³ per formula unit, formation energy -167 kJ/mol

---

Mg2Ni3WS8
Space group R-3m (No. 166), 42 atoms in the conventional cell
Cell: a = 7.081 Å, c = 17.628 Å
Mg ×6; neighbours 4 S at 2.39–2.42 Å
Ni ×9; neighbours 6 S at 2.32–2.43 Å
W ×3; neighbours 6 S at 2.40 Å
S ×18; neighbours 1 W at 2.40 Å, 1 Mg at 2.42 Å, 2 Ni at 2.43 Å
S ×6; neighbours 3 Ni at 2.32 Å, 1 Mg at 2.39 Å
Volume 255.1 Å³ per formula unit, formation energy -921 kJ/mol
Same arrangement of atoms: Cu2Cr3SbS8

---

Bi2TiO6
Space group P1 (No. 1), 9 atoms in the conventional cell
Cell: a = 3.845 Å, b = 3.894 Å, c = 8.120 Å, α = 86.04 °, β = 87.05 °, γ = 89.38 °
Ti ×1; neighbours 6 O at 1.79–2.30 Å
Bi ×1; neighbours 5 O at 2.04–2.53 Å
Bi ×1; neighbours 9 O at 2.20–2.77 Å
O ×1; neighbours 1 Ti at 1.79 Å, 2 Bi at 2.26–2.53 Å
O ×1; neighbours 1 O at 1.46 Å, 3 Bi at 2.35–2.73 Å
O ×1; neighbours 2 Ti at 1.95–1.97 Å, 2 Bi at 2.34–2.77 Å
O ×1; neighbours 3 Bi at 2.04–2.45 Å
O ×1; neighbours 1 O at 1.46 Å, 1 Ti at 2.30 Å, 2 Bi at 2.35–2.44 Å
O ×1; neighbours 2 Ti at 1.88–2.09 Å, 2 Bi at 2.48–2.57 Å
Volume 121.1 Å³ per formula unit, formation energy -1414 kJ/mol